# Crystal structures (computed, ±5 kJ/mol per atom)

### KVS2O9
Space group P2_12_12_1 (No. 19), 52 atoms in the conventional cell
Cell: a = 4.930 Å, b = 8.711 Å, c = 16.064 Å
K ×4 at 0.7711 0.0833 0.0506
V ×4 at 0.2594 0.3498 0.6971
S ×4 at 0.7596 0.3780 0.5731
S ×4 at 0.2476 0.7472 0.6896
O ×4 at 0.2839 0.9766 0.9970
O ×4 at 0.7566 0.1039 0.7650
O ×4 at 0.2596 0.7164 0.9397
O ×4 at 0.5584 0.4273 0.6411
O ×4 at 0.0285 0.4235 0.6104
O ×4 at 0.7025 0.7615 0.3986
O ×4 at 0.2375 0.8227 0.1707
O ×4 at 0.4619 0.1460 0.2267
O ×4 at 0.5140 0.8285 0.7027
Volume 172.5 Å³ per formula unit, formation energy −2380 kJ/mol

---

### NdPdSb
Space group Pmmm (No. 47), 6 atoms in the conventional cell
Cell: a = 3.949 Å, b = 4.488 Å, c = 8.014 Å
Nd ×1 at 0.5000 0.5000 0.5000
Nd ×1 at 0.5000 0.0000 0.0000
Sb ×2 at 0.0000 0.5000 0.1775
Pd ×2 at 0.0000 0.0000 0.6666
Volume 71.0 Å³ per formula unit, formation energy −290 kJ/mol

---

### Li2V3O7
Space group P-31c (No. 163), 72 atoms in the conventional cell
Cell: a = 10.325 Å, c = 9.360 Å
Li ×6 at 0.0695 0.5347 0.2500
Li ×4 at 0.3333 0.6667 0.5788
Li ×2 at 0.0000 0.0000 0.0000
V ×12 at 0.1272 0.7938 0.0979
V ×6 at 0.1625 0.8375 0.7500
O ×12 at 0.0716 0.8297 0.5684
O ×12 at 0.0455 0.7207 0.2901
O ×12 at 0.1634 0.6612 0.0559
O ×6 at 0.2523 0.7477 0.7500
Volume 144.0 Å³ per formula unit, formation energy −2850 kJ/mol

---

### NbMo3B4
Space group Amm2 (No. 38), 16 atoms in the conventional cell
Cell: a = 6.177 Å, b = 3.185 Å, c = 8.523 Å
Nb ×2 at 0.5000 0.5000 0.6468
B ×2 at 0.5000 0.5000 0.9402
B ×2 at 0.0000 0.5000 0.9390
B ×4 at 0.2479 0.0000 0.5593
Mo ×2 at 0.0000 0.5000 0.6449
Mo ×4 at 0.2470 0.0000 0.8552
Volume 83.8 Å³ per formula unit, formation energy −455 kJ/mol

---

### Ni3V2Te3O16
Space group Cm (No. 8), 48 atoms in the conventional cell
Cell: a = 10.365 Å, b = 5.951 Å, c = 9.053 Å, β = 90.97 °
V ×2 at 0.3160 0.0000 0.4948
V ×2 at 0.1356 0.5000 0.0412
Ni ×2 at 0.1780 0.0000 0.7939
Ni ×4 at 0.0771 0.2503 0.2940
Te ×4 at 0.4267 0.7507 0.7838
Te ×2 at 0.3271 0.5000 0.2891
O ×4 at 0.4039 0.7501 0.4001
O ×2 at 0.4906 0.0000 0.6596
O ×2 at 0.3545 0.0000 0.9024
O ×2 at 0.0043 0.0000 0.6744
O ×2 at 0.4861 0.5000 0.1901
O ×4 at 0.2773 0.7760 0.6659
O ×2 at 0.3498 0.5000 0.8920
O ×2 at 0.1726 0.0000 0.4135
O ×4 at 0.2372 0.2896 0.1539
O ×2 at 0.1720 0.5000 0.3988
O ×4 at 0.0804 0.2524 0.8955
O ×2 at 0.0088 0.5000 0.1481
Volume 279.2 Å³ per formula unit, formation energy −3244 kJ/mol

---

### Ca3Co2Si4O14
Space group C2/c (No. 15), 92 atoms in the conventional cell
Cell: a = 16.713 Å, b = 7.564 Å, c = 9.909 Å, β = 122.98 °
Ca ×8 at 0.6990 0.5300 0.4614
Ca ×4 at 0.5000 0.1557 0.7500
Co ×4 at 0.5000 0.7068 0.7500
Co ×4 at 0.0000 0.0000 0.0000
Si ×8 at 0.3250 0.7916 0.3460
Si ×8 at 0.8742 0.3347 0.8538
O ×8 at 0.5864 0.7004 0.4974
O ×8 at 0.4366 0.4652 0.2856
O ×8 at 0.5516 0.1007 0.1895
O ×8 at 0.6010 0.3374 0.5128
O ×8 at 0.2788 0.2329 0.1817
O ×8 at 0.6654 0.0035 0.5905
O ×8 at 0.1803 0.2907 0.3195
Volume 262.7 Å³ per formula unit, formation energy −6376 kJ/mol